## Relaxed crystal structures (computed, ±0.05 eV/atom)

### Nd2SO6
Space group I-42m (No. 121), 18 atoms in the conventional cell
Cell: a = 4.117 Å, c = 14.571 Å
Nd ×4 at 0.0000 0.0000 0.3270
S ×2 at 0.0000 0.0000 0.0000
O ×8 at 0.7032 0.2968 0.4407
O ×4 at 0.5000 0.0000 0.2500
Volume 123.5 Å³ per formula unit, formation energy -2.923 eV/atom

---

### Zn2FeH8P2O12
Space group P2_1/c (No. 14), 50 atoms in the conventional cell
Cell: a = 10.218 Å, b = 5.069 Å, c = 10.541 Å, β = 120.85 °
Zn ×4 at 0.9975 0.8145 0.8538
Fe ×2 at 0.5000 0.5000 0.5000
P ×4 at 0.1901 0.7918 0.6904
H ×4 at 0.4525 0.7900 0.7012
H ×4 at 0.5587 0.9537 0.6621
H ×4 at 0.7397 0.8698 0.9674
H ×4 at 0.6708 0.6044 0.9859
O ×4 at 0.4838 0.8102 0.6285
O ×4 at 0.6851 0.7898 0.0112
O ×4 at 0.3587 0.7643 0.8106
O ×4 at 0.8506 0.5786 0.8482
O ×4 at 0.1624 0.6304 0.5556
O ×4 at 0.0862 0.6614 0.7424
Volume 234.4 Å³ per formula unit, formation energy -1.725 eV/atom

---

### MgCo2O4
Space group Cmcm (No. 63), 28 atoms in the conventional cell
Cell: a = 2.791 Å, b = 9.132 Å, c = 9.314 Å
Mg ×4 at 0.0000 0.3915 0.2500
Co ×8 at 0.5000 0.3645 0.5701
O ×8 at 0.0000 0.2312 0.8889
O ×4 at 0.5000 0.4567 0.7500
O ×4 at 0.5000 0.0000 0.5000
Volume 59.3 Å³ per formula unit, formation energy -1.723 eV/atom

---

### TiH
Space group Fm-3m (No. 225), 8 atoms in the conventional cell
Cell: a = 4.174 Å
Ti ×4 at 0.0000 0.0000 0.5000
H ×4 at 0.0000 0.0000 0.0000
Volume 18.2 Å³ per formula unit, formation energy -0.314 eV/atom

---

### Ag5Te2Cl
Space group Pnma (No. 62), 64 atoms in the conventional cell
Cell: a = 7.544 Å, b = 13.840 Å, c = 13.648 Å
Ag ×8 at 0.8720 0.4282 0.9207
Ag ×8 at 0.0098 0.1406 0.1148
Ag ×8 at 0.6226 0.4044 0.0833
Ag ×4 at 0.5588 0.2500 0.5699
Ag ×8 at 0.7189 0.8543 0.2078
Ag ×4 at 0.1390 0.7500 0.6172
Te ×4 at 0.7628 0.7500 0.6908
Te ×8 at 0.2176 0.9098 0.4890
Te ×4 at 0.2987 0.7500 0.1263
Cl ×8 at 0.5161 0.0021 0.7501
Volume 178.1 Å³ per formula unit, formation energy -0.252 eV/atom

---

### Yb2Cu2In
Space group P4/mbm (No. 127), 10 atoms in the conventional cell
Cell: a = 7.444 Å, c = 3.838 Å
Yb ×4 at 0.6783 0.1783 0.5000
In ×2 at 0.0000 0.0000 0.0000
Cu ×4 at 0.1178 0.6178 0.0000
Volume 106.3 Å³ per formula unit, formation energy -0.291 eV/atom

## Mixtures of solids and their lowest-energy products at 0 K

Nd2S3 + In: no products of lower energy found
DyCl3 + AsCl5: no products of lower energy found
Ta2O5 + 5 Sr = 2 Ta + 5 SrO   -214 ± 5 kcal/mol
HgS + NiS: no products of lower energy found
HgTe + PtTe2: no products of lower energy found
YbF3 + NdF3: no products of lower energy found
6 Np2Se5 + 5 Fe = 5 FeSe2 + 4 Np3Se5   -74 ± 40 kcal/mol
SnCl2 + AlCl3: no products of lower energy found

Nd2S3 + Th = 2 NdS + ThS   -1.45 ± 0.5 eV
HoBr3 + Tl: no products of lower energy found
Lu2S3 + 2 La = Lu + 2 LaS + LuS   -2.05 ± 0.2 eV
4 TlF3 + 3 Zr = 4 Tl + 3 ZrF4   -29.22 ± 0.4 eV
Cr2S3 + 3 Mg = 2 Cr + 3 MgS   -5.88 ± 0.3 eV
RuO2 + V = Ru + VO2   -4.27 ± 0.08 eV
Y2Te3 + K2Te = 2 KYTe2   -1.27 ± 0.2 eV
AlN + BN: no products of lower energy found
CdF2 + EuF3: no products of lower energy found
AuBr3 + GeBr4: no products of lower energy found

## Solid-state reactions, energies at 0 K

2 Nd2S3 + 3 HfSe2 → 2 Nd2Se3 + 3 HfS2   -0.03 ± 0.6 eV
2 Na3N + Nd2S3 → 3 Na2S + 2 NdN   -7.40 ± 0.4 eV
Cs2S + BeBr2 → 2 CsBr + BeS   -3.55 ± 0.14 eV
3 CaF2 + 2 LaI3 → 3 CaI2 + 2 LaF3   -0.17 ± 0.12 eV
3 BaO + 2 GdBr3 → 3 BaBr2 + Gd2O3   -8.31 ± 0.2 eV
Li2S + BaO → Li2O + BaS   -0.77 ± 0.11 eV
Na3N + LaBr3 → 3 NaBr + LaN   -5.51 ± 0.3 eV
6 LiF + Ga2S3 → 3 Li2S + 2 GaF3   5.45 ± 0.4 eV

## Mixtures of solids and their lowest-energy products at 0 K

Nd2S3 + Y = 2 NdS + YS
Formation energies (kJ/mol): Nd2S3 -1168; Y 0; NdS -458; YS -441.
ΔE = 2×(-458) + 1×(-441) − 1×(-1168) − 1×(0) = -189 ± 20 kJ/mol

3 PtI2 + 2 Pr = 3 Pt + 2 PrI3
Formation energies (kJ/mol): PtI2 -33.5; Pr 0.0; Pt 0.0; PrI3 -595.1.
ΔE = 3×(0.0) + 2×(-595.1) − 3×(-33.5) − 2×(0.0) ≈ -1090 ± 20 kJ/mol

TiI4 + PrI3: no products of lower energy found

SnCl2 + YCl3: no products of lower energy found

WSe2 + As2Se3: no products of lower energy found

La2Te3 + RuTe2: no products of lower energy found

IrO2 + MgO: no products of lower energy found

PdI2 + TiI4: no products of lower energy found

3 ZnS + 2 Ce = 3 Zn + Ce2S3
Formation energies (kJ/mol): ZnS -202; Ce 0; Zn 0; Ce2S3 -1189.
ΔE = 3×(0) + 1×(-1189) − 3×(-202) − 2×(0) = -583 ± 30 kJ/mol

TlCl3 + PbCl2: no products of lower energy found

Nd2S3 + Ho → HoS + 2 NdS   -186 ± 20 kJ/mol
LiCl + Mg: no products of lower energy found
NbCl5 + PmCl3: no products of lower energy found
MoO3 + Hg: no products of lower energy found
LaCl3 + UCl6: no products of lower energy found
Nd2Te3 + Pu → 2 NdTe + PuTe   -101 ± 20 kJ/mol
CeN + AcN: no products of lower energy found
4 TmBr3 + Pa → PaBr4 + 4 TmBr2   -103 ± 30 kJ/mol
Rh2S3 + PdS: no products of lower energy found
PuO2 + Nd2O3: no products of lower energy found

## Nd2S3 polymorphs (±0.8 kcal/mol)

a) Pnma, 114.0 Å³ per formula unit, energy above the lowest 0.0 kcal/mol
   Nd: 7 S at 2.80–2.96 Å
   Nd: 8 S at 2.79–3.08 Å
   S: 5 Nd at 2.80–3.08 Å
   S: 5 Nd at 2.79–2.94 Å
   S: 5 Nd at 2.83–2.92 Å
b) I-42d, 113.5 Å³ per formula unit, energy above the lowest 2.3 kcal/mol
   Nd: 8 S at 2.79–3.17 Å
   Nd: 8 S at 2.81–3.01 Å
   Nd: 8 S at 2.83–3.07 Å
   S: 5 Nd at 2.79–3.01 Å
   S: 6 Nd at 2.83–3.17 Å
   S: 5 Nd at 2.80–3.01 Å

## Mixtures of solids and their lowest-energy products at 0 K

2 Nd2S3 + 3 Ce ⟶ Nd + 3 CeS + 3 NdS   -413 ± 40 kJ/mol
Dy2O3 + Ce2O3: no products of lower energy found
As2S3 + Ag2S ⟶ 2 AgAsS2   -27 ± 18 kJ/mol